Solid-state reactions, energies at 0 K (calculated, machine-learned potential)

4 AlI3 + 3 HfBr4 -> 4 AlBr3 + 3 HfI4   -1.46 ± 0.2 eV
3 BeSe + 2 GaCl3 -> 3 BeCl2 + Ga2Se3   -2.14 ± 0.4 eV
4 GaBr3 + 3 ZrTe2 -> 2 Ga2Te3 + 3 ZrBr4   -1.04 ± 0.8 eV

Lowest-energy products of mixtures of solids, 0 K

AlI3 + SbI3 ⟶ AlSbI6   -1 ± 6 kJ/mol
PBr5 + Ta ⟶ P + TaBr5   -389 ± 13 kJ/mol
BaTe + WTe2: no products of lower energy found
SnF2 + Ru: no products of lower energy found
HfO2 + Fe: no products of lower energy found
PbF2 + SbF3: no products of lower energy found
TlBr3 + NaBr: no products of lower energy found
Ir2S3 + 2 Al ⟶ 2 Ir + Al2S3   -420 ± 20 kJ/mol